## Relaxed crystal structure (calculated, from a machine-learned potential, ±0.05 eV per atom)

CoMo8H36C8N2O32
Space group C2/c (No. 15), 348 atoms in the conventional cell
Cell: a = 15.791 Å, b = 13.452 Å, c = 16.614 Å, β = 98.36 °
Co ×4 at 0.2500 0.7500 0.5000; neighbours 6 O at 2.06–2.10 Å
Mo ×8 at 0.2489 0.3389 0.5778; neighbours 6 O at 1.70–2.32 Å
Mo ×8 at 0.1003 0.3518 0.4233; neighbours 6 O at 1.70–2.35 Å
Mo ×8 at 0.8963 0.8573 0.4636; neighbours 6 O at 1.70–2.32 Å
Mo ×8 at 0.2477 0.3723 0.3081; neighbours 6 O at 1.70–2.40 Å
H ×8 at 0.2649 0.6216 0.3698; neighbours 1 O at 0.97 Å
H ×8 at 0.7678 0.2348 0.3465; neighbours 1 O at 0.97 Å
H ×8 at 0.6988 0.4123 0.4251; neighbours 1 O at 0.97 Å
H ×8 at 0.1222 0.8716 0.4645; neighbours 1 O at 0.97 Å
H ×8 at 0.8613 0.4099 0.5103; neighbours 1 O at 0.97 Å
H ×8 at 0.8972 0.3266 0.4590; neighbours 1 O at 0.97 Å
H ×8 at 0.0940 0.7487 0.2742; neighbours 1 C at 1.09 Å
H ×8 at 0.0973 0.6540 0.3500; neighbours 1 C at 1.09 Å
H ×8 at 0.0160 0.7462 0.3424; neighbours 1 C at 1.09 Å
H ×8 at 0.9064 0.5267 0.2519; neighbours 1 C at 1.09 Å
H ×8 at 0.9061 0.6222 0.3266; neighbours 1 C at 1.09 Å
H ×8 at 0.9875 0.5294 0.3390; neighbours 1 C at 1.09 Å
H ×8 at 0.9794 0.8367 0.8356; neighbours 1 C at 1.09 Å
H ×8 at 0.9044 0.8363 0.7443; neighbours 1 C at 1.09 Å
H ×8 at 0.3992 0.4309 0.8192; neighbours 1 C at 1.09 Å
H ×8 at 0.9933 0.0594 0.6621; neighbours 1 C at 1.09 Å
H ×8 at 0.4047 0.5545 0.7176; neighbours 1 C at 1.09 Å
H ×8 at 0.4151 0.4635 0.6413; neighbours 1 C at 1.09 Å
C ×8 at 0.0562 0.7016 0.3085; neighbours 3 H at 1.09 Å, 1 N at 1.49 Å
C ×8 at 0.9458 0.5739 0.2953; neighbours 3 H at 1.09 Å, 1 N at 1.49 Å
C ×8 at 0.9412 0.8827 0.7903; neighbours 3 H at 1.09 Å, 1 N at 1.49 Å
C ×8 at 0.4493 0.5109 0.6880; neighbours 3 H at 1.09 Å, 1 N at 1.49 Å
N ×4 at 0.0000 0.6377 0.2500; neighbours 4 C at 1.49 Å
N ×4 at 0.0000 0.9465 0.7500; neighbours 4 C at 1.49 Å
O ×8 at 0.2790 0.6878 0.3911; neighbours 2 H at 0.97 Å, 1 Co at 2.10 Å
O ×8 at 0.9934 0.3267 0.4064; neighbours 1 Mo at 1.70 Å
O ×8 at 0.6686 0.3519 0.4357; neighbours 2 H at 0.97 Å, 1 Co at 2.07 Å
O ×8 at 0.2499 0.2951 0.6771; neighbours 2 Mo at 1.75–2.26 Å
O ×8 at 0.8525 0.3419 0.4914; neighbours 2 H at 0.97 Å, 1 Co at 2.06 Å
O ×8 at 0.3885 0.4818 0.4782; neighbours 1 Mo at 1.70 Å
O ×8 at 0.2471 0.3581 0.2062; neighbours 1 Mo at 1.70 Å
O ×8 at 0.0032 0.8330 0.4747; neighbours 1 Mo at 1.70 Å
O ×8 at 0.1078 0.4773 0.4396; neighbours 1 Mo at 1.71 Å
O ×8 at 0.7505 0.6697 0.5514; neighbours 5 Mo at 2.15–2.40 Å
O ×8 at 0.8664 0.8480 0.3487; neighbours 2 Mo at 1.90–1.93 Å
O ×8 at 0.8702 0.8144 0.5728; neighbours 3 Mo at 1.96–2.28 Å
O ×8 at 0.1292 0.3125 0.5400; neighbours 3 Mo at 1.94–2.32 Å
O ×8 at 0.2459 0.4980 0.3244; neighbours 1 Mo at 1.71 Å
O ×8 at 0.1304 0.3430 0.3183; neighbours 2 Mo at 1.88–1.92 Å
O ×8 at 0.2501 0.4646 0.5859; neighbours 1 Mo at 1.70 Å
Volume 872.9 Å³ per formula unit, formation energy -94.71 eV per formula unit